Lowest-energy products of mixtures of solids, 0 K (computed)

IrF3 + TaF5: no products of lower energy found

2 SnBr2 + OsBr4 -> Os + 2 SnBr4
Formation energies (kJ/mol): SnBr2 -241.8; OsBr4 -59.8; Os 0.0; SnBr4 -371.1.
ΔE = 1×(0.0) + 2×(-371.1) − 2×(-241.8) − 1×(-59.8) ≈ -199 ± 20 kJ/mol

HfS2 + Ga: no products of lower energy found

5 HgF2 + 2 Ta -> 5 Hg + 2 TaF5
Formation energies (kJ/mol): HgF2 -446; Ta 0; Hg 0; TaF5 -1924.
ΔE = 5×(0) + 2×(-1924) − 5×(-446) − 2×(0) = -1618 ± 30 kJ/mol

3 HgSe + 2 Tm -> 3 Hg + Tm2Se3
Formation energies (kJ/mol): HgSe -53; Tm 0; Hg 0; Tm2Se3 -1029.
ΔE = 3×(0) + 1×(-1029) − 3×(-53) − 2×(0) = -870 ± 30 kJ/mol

Gd2O3 + Sm: no products of lower energy found

SrI2 + ErI3: no products of lower energy found

TmBr3 + Hf: no products of lower energy found

---

Ir2S3 + Eu2S3 ⟶ 2 EuS + 2 IrS2   -8 ± 5 kcal/mol
LuF3 + MgF2: no products of lower energy found

---

SrCl2 + Ce: no products of lower energy found
UO3 + GeO2: no products of lower energy found
Ga2O3 + Cu: no products of lower energy found